Crystal structures (computed, ±5 kJ/mol per atom)

### MgEr5Mo2O12
Space group C2/m (No. 12), 40 atoms in the conventional cell
Cell: a = 12.183 Å, b = 5.791 Å, c = 7.338 Å, β = 107.15 °
Er ×4 at 0.7051 0.0000 0.8508; neighbours 7 O at 2.24–2.42 Å
Er ×4 at 0.6947 0.0000 0.3558; neighbours 7 O at 2.18–2.46 Å
Er ×2 at 0.5000 0.5000 0.0000; neighbours 6 O at 2.13–2.26 Å
Mg ×2 at 0.0000 0.5000 0.0000; neighbours 6 O at 2.12–2.18 Å
Mo ×4 at 0.5000 0.7088 0.5000; neighbours 6 O at 1.97–2.25 Å, 1 Mo at 2.42 Å
O ×8 at 0.8273 0.2642 0.4008; neighbours 1 Mo at 2.04 Å, 3 Er at 2.18–2.33 Å
O ×8 at 0.6408 0.2323 0.0616; neighbours 1 Mg at 2.12 Å, 4 Er at 2.26–2.46 Å
O ×4 at 0.5143 0.5000 0.2968; neighbours 2 Mo at 1.97 Å, 1 Er at 2.13 Å
O ×4 at 0.5004 0.0000 0.2967; neighbours 1 Mg at 2.18 Å, 2 Mo at 2.25 Å, 2 Er at 2.28–2.42 Å
Volume 247.3 Å³ per formula unit, formation energy -6308 kJ/mol

### MgEr4Ni
Space group F-43m (No. 216), 96 atoms in the conventional cell
Cell: a = 13.418 Å
Er ×24 at 0.2500 0.4356 0.7500; neighbours 2 Mg at 3.24 Å, 2 Ni at 3.45 Å, 10 Er at 3.45–3.56 Å
Er ×16 at 0.3461 0.6539 0.8461; neighbours 3 Ni at 2.75 Å, 3 Mg at 3.44 Å, 9 Er at 3.45–3.65 Å
Er ×24 at 0.5000 0.3127 0.5000; neighbours 2 Ni at 2.76 Å, 2 Mg at 3.47 Å, 10 Er at 3.55–3.61 Å
Mg ×16 at 0.0798 0.9202 0.0798; neighbours 3 Mg at 3.03 Å, 9 Er at 3.24–3.47 Å
Ni ×16 at 0.1417 0.8583 0.6417; neighbours 9 Er at 2.75–3.45 Å
Volume 151.0 Å³ per formula unit, formation energy -121 kJ/mol
Same arrangement of atoms: MgTm4Co, Tb4RhIn, MgLa4Ir, Er4PdCd

### MgEr2Ni2
Space group P4/mbm (No. 127), 10 atoms in the conventional cell
Cell: a = 7.338 Å, c = 3.623 Å
Er ×4 at 0.6699 0.1699 0.5000; neighbours 6 Ni at 2.81–2.83 Å, 4 Mg at 3.27 Å, 7 Er at 3.53–3.85 Å
Mg ×2 at 0.0000 0.0000 0.0000; neighbours 4 Ni at 2.91 Å, 8 Er at 3.27 Å
Ni ×4 at 0.1235 0.6235 0.0000; neighbours 1 Ni at 2.56 Å, 6 Er at 2.81–2.83 Å, 2 Mg at 2.91 Å
Volume 97.6 Å³ per formula unit, formation energy -179 kJ/mol
Same arrangement of atoms: Nd2Pd2Pb, Tm2Pd2In, MgLa2Ni2, Tb2Au2In

### MgEr2TiO6
Space group P2_1/c (No. 14), 20 atoms in the conventional cell
Cell: a = 5.243 Å, b = 5.563 Å, c = 9.185 Å, β = 124.42 °
Er ×4 at 0.7288 0.0685 0.2480; neighbours 8 O at 2.21–2.72 Å
Mg ×2 at 0.5000 0.5000 0.0000; neighbours 6 O at 2.06 Å
Ti ×2 at 0.0000 0.5000 0.5000; neighbours 6 O at 1.94–1.97 Å
O ×4 at 0.8722 0.4559 0.2566; neighbours 1 Ti at 1.95 Å, 1 Mg at 2.06 Å, 2 Er at 2.21–2.27 Å
O ×4 at 0.7531 0.7966 0.4372; neighbours 1 Ti at 1.97 Å, 1 Mg at 2.06 Å, 3 Er at 2.25–2.72 Å
O ×4 at 0.6429 0.3123 0.4438; neighbours 1 Ti at 1.94 Å, 1 Mg at 2.07 Å, 3 Er at 2.25–2.65 Å
Volume 110.5 Å³ per formula unit, formation energy -3517 kJ/mol

### MgEr2V2O8
Space group C2 (No. 5), 26 atoms in the conventional cell
Cell: a = 6.365 Å, b = 10.086 Å, c = 6.111 Å, β = 121.21 °
Er ×2 at 0.5000 0.3476 0.5000; neighbours 8 O at 2.22–2.53 Å
Er ×2 at 0.5000 0.6312 0.0000; neighbours 8 O at 2.29–2.54 Å
Mg ×2 at 0.5000 0.6418 0.5000; neighbours 4 O at 1.92–1.95 Å
V ×2 at 0.5000 0.1184 0.0000; neighbours 4 O at 1.77–1.80 Å
V ×2 at 0.5000 0.9065 0.5000; neighbours 4 O at 1.73–1.89 Å
O ×4 at 0.5865 0.7783 0.3351; neighbours 1 V at 1.89 Å, 1 Mg at 1.95 Å, 2 Er at 2.35–2.38 Å
O ×4 at 0.7820 0.0331 0.2121; neighbours 1 V at 1.80 Å, 1 Mg at 1.92 Å, 2 Er at 2.45–2.54 Å
O ×4 at 0.5953 0.2051 0.8144; neighbours 1 V at 1.77 Å, 2 Er at 2.22–2.33 Å
O ×4 at 0.7866 0.9785 0.6817; neighbours 1 V at 1.73 Å, 2 Er at 2.29–2.53 Å
Volume 167.8 Å³ per formula unit, formation energy -3839 kJ/mol

### MgEr2Os
Space group Fm-3m (No. 225), 16 atoms in the conventional cell
Cell: a = 6.954 Å
Er ×8 at 0.2500 0.2500 0.7500; neighbours 4 Mg at 3.01 Å, 4 Os at 3.01 Å, 6 Er at 3.48 Å
Mg ×4 at 0.0000 0.0000 0.0000; neighbours 8 Er at 3.01 Å, 6 Os at 3.48 Å
Os ×4 at 0.5000 0.0000 0.0000; neighbours 8 Er at 3.01 Å, 6 Mg at 3.48 Å
Volume 84.1 Å³ per formula unit, formation energy -65 kJ/mol
Same arrangement of atoms: LiIrGa2, FeCu2Sn, V2CrFe, MgSc2Ir

### Mg2PrEr
Space group Fm-3m (No. 225), 16 atoms in the conventional cell
Cell: a = 7.610 Å
Pr ×4 at 0.5000 0.5000 0.5000; neighbours 8 Mg at 3.30 Å, 6 Er at 3.81 Å
Er ×4 at 0.0000 0.0000 0.0000; neighbours 8 Mg at 3.30 Å, 6 Pr at 3.81 Å
Mg ×8 at 0.7500 0.2500 0.2500; neighbours 4 Er at 3.30 Å, 4 Pr at 3.30 Å
Volume 110.2 Å³ per formula unit, formation energy -42 kJ/mol
Same arrangement of atoms: NaYbPb2, YbAgHg2, LiAgZn2, Be2PtAu

### MgEr4Rh
Space group F-43m (No. 216), 96 atoms in the conventional cell
Cell: a = 13.505 Å
Er ×16 at 0.3468 0.3468 0.3468; neighbours 3 Rh at 2.78 Å, 3 Mg at 3.45 Å, 9 Er at 3.47–3.70 Å
Er ×24 at 0.1878 0.0000 0.0000; neighbours 2 Rh at 2.77 Å, 2 Mg at 3.49 Å, 10 Er at 3.58–3.63 Å
Er ×24 at 0.0640 0.2500 0.7500; neighbours 2 Mg at 3.26 Å, 2 Rh at 3.46 Å, 10 Er at 3.47–3.58 Å
Mg ×16 at 0.5799 0.0799 0.0799; neighbours 3 Mg at 3.05 Å, 9 Er at 3.26–3.49 Å
Rh ×16 at 0.6414 0.1414 0.6414; neighbours 9 Er at 2.77–3.46 Å
Volume 153.9 Å³ per formula unit, formation energy -226 kJ/mol
Same arrangement of atoms: Tb4RhCd, Tm4IrCd, Dy4IrIn, MgSm4Pt